Relaxed crystal structure (calculated, machine-learned potential, ±6 kJ/mol per atom)

ThGe
Space group Fm-3m (No. 225), 8 atoms in the conventional cell
Cell: a = 6.033 Å
Th ×4 at 0.0000 0.5000 0.0000; neighbours 6 Ge at 3.02 Å, 12 Th at 4.27 Å
Ge ×4 at 0.5000 0.5000 0.0000; neighbours 6 Th at 3.02 Å
Volume 54.9 Å³ per formula unit, formation energy -177 kJ/mol
Same arrangement of atoms: ScAs, LaP, CsB, SrC